Crystal structures (calculated, machine-learned potential, ±0.05 eV/atom)

MgFe6O10F2
Space group P-1 (No. 2), 19 atoms in the conventional cell
Cell: a = 5.648 Å, b = 5.794 Å, c = 7.328 Å, α = 108.53 °, β = 96.47 °, γ = 113.81 °
Mg ×1 at 0.5000 0.5000 0.5000
Fe ×2 at 0.1272 0.5690 0.7160
Fe ×2 at 0.8468 0.0123 0.8390
Fe ×1 at 0.5000 0.5000 0.0000
Fe ×1 at 0.5000 0.0000 0.5000
O ×2 at 0.5310 0.6810 0.8073
O ×2 at 0.8800 0.6593 0.1412
O ×2 at 0.7615 0.8881 0.5731
O ×2 at 0.0896 0.8571 0.8855
O ×2 at 0.7759 0.3552 0.5190
F ×2 at 0.4437 0.8099 0.2002
Volume 199.9 Å³ per formula unit, formation energy -1.787 eV/atom

---

AlSiCN
Space group P3m1 (No. 156), 4 atoms in the conventional cell
Cell: a = 3.085 Å, c = 5.012 Å
Al ×1 at 0.3333 0.6667 0.5077
Si ×1 at 0.6667 0.3333 0.9969
C ×1 at 0.3333 0.6667 0.1088
N ×1 at 0.6667 0.3333 0.6367
Volume 41.3 Å³ per formula unit, formation energy -0.954 eV/atom

---

ZrPt2In
Space group P4/mmm (No. 123), 4 atoms in the conventional cell
Cell: a = 3.409 Å, c = 6.155 Å
Zr ×1 at 0.0000 0.0000 0.5000
In ×1 at 0.0000 0.0000 0.0000
Pt ×2 at 0.5000 0.5000 0.2626
Volume 71.5 Å³ per formula unit, formation energy -0.795 eV/atom

---

Cs3TiF7
Space group P4/mbm (No. 127), 22 atoms in the conventional cell
Cell: a = 8.322 Å, c = 6.244 Å
Cs ×4 at 0.1906 0.6906 0.5000
Cs ×2 at 0.5000 0.5000 0.0000
Ti ×2 at 0.0000 0.5000 0.0000
F ×8 at 0.3894 0.8894 0.7866
F ×2 at 0.0000 0.0000 0.5000
F ×4 at 0.8420 0.3420 0.0000
Volume 216.2 Å³ per formula unit, formation energy -3.368 eV/atom